# Relaxed crystal structures (calculated, from a machine-learned potential, ±5 kJ/mol per atom)

AgH2C7O3F5
Space group P2_1/c (No. 14), 72 atoms in the conventional cell
Cell: a = 18.206 Å, b = 3.480 Å, c = 13.591 Å, β = 110.72 °
Ag ×4 at 0.4802 0.1632 0.6576; neighbours 4 O at 2.19–2.59 Å
H ×4 at 0.6376 0.1427 0.9699; neighbours 1 O at 0.96 Å
H ×4 at 0.6001 0.2629 0.0513; neighbours 1 O at 0.97 Å
C ×4 at 0.8467 0.5658 0.2158; neighbours 1 F at 1.32 Å, 2 C at 1.39 Å
C ×4 at 0.8714 0.1555 0.8921; neighbours 1 F at 1.32 Å, 2 C at 1.39 Å
C ×4 at 0.8988 0.0630 0.8118; neighbours 1 F at 1.32 Å, 2 C at 1.39 Å
C ×4 at 0.7921 0.1173 0.8760; neighbours 1 F at 1.33 Å, 2 C at 1.39 Å
C ×4 at 0.3477 0.4590 0.7368; neighbours 2 O at 1.25 Å, 1 C at 1.51 Å
C ×4 at 0.2325 0.4070 0.7992; neighbours 1 F at 1.33 Å, 2 C at 1.39 Å
C ×4 at 0.7383 0.5038 0.2797; neighbours 3 C at 1.39–1.51 Å
O ×4 at 0.6045 0.0989 0.6796; neighbours 1 C at 1.26 Å, 1 Ag at 2.19 Å
O ×4 at 0.5879 0.1921 0.9779; neighbours 2 H at 0.96 Å, 2 Ag at 2.45–2.59 Å
O ×4 at 0.3631 0.2940 0.6651; neighbours 1 C at 1.25 Å, 1 Ag at 2.22 Å
F ×4 at 0.7686 0.2128 0.9548; neighbours 1 C at 1.33 Å
F ×4 at 0.8728 0.8330 0.6402; neighbours 1 C at 1.32 Å
F ×4 at 0.2803 0.2794 0.8920; neighbours 1 C at 1.33 Å
F ×4 at 0.9741 0.0993 0.8267; neighbours 1 C at 1.32 Å
F ×4 at 0.9211 0.2846 0.9829; neighbours 1 C at 1.32 Å
Volume 201.4 Å³ per formula unit, formation energy -1481 kJ/mol

---

AgH8C7S2O2F7
Space group Pca2_1 (No. 29), 108 atoms in the conventional cell
Cell: a = 10.615 Å, b = 13.278 Å, c = 8.792 Å
Ag ×4 at 0.7282 0.5408 0.6703; neighbours 1 O at 2.30 Å, 3 S at 2.55–2.57 Å
H ×4 at 0.5781 0.7700 0.6462; neighbours 1 C at 1.09 Å
H ×4 at 0.1084 0.2575 0.8421; neighbours 1 C at 1.09 Å
H ×4 at 0.6359 0.3216 0.9324; neighbours 1 C at 1.09 Å
H ×4 at 0.7443 0.2887 0.2997; neighbours 1 C at 1.09 Å
H ×4 at 0.0457 0.7791 0.2827; neighbours 1 C at 1.09 Å
H ×4 at 0.7845 0.2775 0.9995; neighbours 1 C at 1.09 Å
H ×4 at 0.5022 0.3899 0.4810; neighbours 1 C at 1.09 Å
H ×4 at 0.0091 0.4856 0.4036; neighbours 1 C at 1.09 Å
C ×4 at 0.3730 0.1036 0.6829; neighbours 2 F at 1.34 Å, 2 C at 1.55 Å
C ×4 at 0.5946 0.7104 0.2598; neighbours 2 O at 1.23–1.26 Å, 1 C at 1.56 Å
C ×4 at 0.4605 0.2609 0.2508; neighbours 3 H at 1.09 Å, 1 S at 1.81 Å
C ×4 at 0.7370 0.3206 0.9114; neighbours 3 H at 1.09 Å, 1 S at 1.80 Å
C ×4 at 0.5330 0.8161 0.2408; neighbours 2 F at 1.35 Å, 2 C at 1.55 Å
C ×4 at 0.4123 0.9931 0.7120; neighbours 3 F at 1.33 Å, 1 C at 1.55 Å
C ×4 at 0.5424 0.4373 0.3919; neighbours 2 H at 1.09 Å, 2 S at 1.80 Å
S ×4 at 0.2889 0.5503 0.9157; neighbours 2 C at 1.80 Å, 2 Ag at 2.55 Å
S ×4 at 0.0036 0.3907 0.7077; neighbours 2 C at 1.80 Å, 1 Ag at 2.57 Å
O ×4 at 0.3596 0.3230 0.6379; neighbours 1 C at 1.26 Å, 1 Ag at 2.30 Å
O ×4 at 0.4096 0.3282 0.8872; neighbours 1 C at 1.23 Å
F ×4 at 0.5161 0.1510 0.8731; neighbours 1 C at 1.35 Å
F ×4 at 0.5974 0.0304 0.3581; neighbours 1 C at 1.33 Å
F ×4 at 0.4366 0.8099 0.1396; neighbours 1 C at 1.36 Å
F ×4 at 0.6439 0.8859 0.0330; neighbours 1 C at 1.34 Å
F ×4 at 0.2377 0.1177 0.2538; neighbours 1 C at 1.34 Å
F ×4 at 0.6636 0.0677 0.1340; neighbours 1 C at 1.33 Å
F ×4 at 0.5298 0.9776 0.6668; neighbours 1 C at 1.33 Å
Volume 309.8 Å³ per formula unit, formation energy -2087 kJ/mol

---

AgH9C7S2O4F4
Space group P-1 (No. 2), 54 atoms in the conventional cell
Cell: a = 6.746 Å, b = 8.126 Å, c = 10.783 Å, α = 87.51 °, β = 84.03 °, γ = 83.70 °
Ag ×2 at 0.1815 0.9782 0.0743; neighbours 2 S at 2.47 Å, 1 O at 2.59 Å
H ×2 at 0.7055 0.6926 0.2599; neighbours 1 C at 1.09 Å
H ×2 at 0.6478 0.6235 0.9047; neighbours 1 C at 1.09 Å
H ×2 at 0.1107 0.3914 0.0406; neighbours 1 C at 1.09 Å
H ×2 at 0.9853 0.3603 0.6095; neighbours 1 C at 1.09 Å
H ×2 at 0.9081 0.7735 0.6849; neighbours 1 O at 1.02 Å
H ×2 at 0.3127 0.4821 0.9508; neighbours 1 C at 1.09 Å
H ×2 at 0.2535 0.7041 0.3372; neighbours 1 C at 1.09 Å
H ×2 at 0.2612 0.0935 0.7526; neighbours 1 C at 1.09 Å
H ×2 at 0.0476 0.8559 0.3746; neighbours 1 C at 1.09 Å
C ×2 at 0.4624 0.7901 0.5915; neighbours 2 F at 1.34 Å, 2 C at 1.54 Å
C ×2 at 0.2710 0.3799 0.0131; neighbours 3 H at 1.09 Å, 1 S at 1.80 Å
C ×2 at 0.9075 0.2661 0.6632; neighbours 3 H at 1.09 Å, 1 S at 1.81 Å
C ×2 at 0.7767 0.2375 0.2095; neighbours 2 O at 1.23–1.26 Å, 1 C at 1.55 Å
C ×2 at 0.6379 0.8450 0.6549; neighbours 2 O at 1.21–1.30 Å, 1 C at 1.54 Å
C ×2 at 0.6615 0.3271 0.3239; neighbours 2 F at 1.35 Å, 2 C at 1.54 Å
C ×2 at 0.7709 0.7890 0.2012; neighbours 2 H at 1.09 Å, 2 S at 1.80 Å
S ×2 at 0.6491 0.8146 0.0603; neighbours 2 C at 1.80 Å, 1 Ag at 2.47 Å
S ×2 at 0.9614 0.2668 0.8237; neighbours 2 C at 1.81 Å, 1 Ag at 2.47 Å
O ×2 at 0.6788 0.2283 0.1204; neighbours 1 C at 1.23 Å
O ×2 at 0.9547 0.1796 0.2221; neighbours 1 C at 1.26 Å, 1 Ag at 2.59 Å
O ×2 at 0.6144 0.9675 0.7167; neighbours 1 C at 1.21 Å
O ×2 at 0.7993 0.7428 0.6339; neighbours 1 H at 1.02 Å, 1 C at 1.30 Å
F ×2 at 0.5297 0.7144 0.4845; neighbours 1 C at 1.34 Å
F ×2 at 0.4663 0.5444 0.7139; neighbours 1 C at 1.36 Å
F ×2 at 0.6640 0.0755 0.4363; neighbours 1 C at 1.35 Å
F ×2 at 0.7880 0.3898 0.3939; neighbours 1 C at 1.35 Å
Volume 292.0 Å³ per formula unit, formation energy -1842 kJ/mol

---

AgH8C5S2O2F3
Space group Pca2_1 (No. 29), 84 atoms in the conventional cell
Cell: a = 10.377 Å, b = 10.854 Å, c = 8.833 Å
Ag ×4 at 0.2281 0.4683 0.6635; neighbours 1 O at 2.31 Å, 3 S at 2.53–2.57 Å
H ×4 at 0.9802 0.1491 0.7773; neighbours 1 C at 1.09 Å
H ×4 at 0.2051 0.7855 0.4998; neighbours 1 C at 1.09 Å
H ×4 at 0.5043 0.6405 0.9758; neighbours 1 C at 1.09 Å
H ×4 at 0.3907 0.1718 0.1470; neighbours 1 C at 1.09 Å
H ×4 at 0.7359 0.2228 0.3008; neighbours 1 C at 1.09 Å
H ×4 at 0.1304 0.2091 0.8430; neighbours 1 C at 1.09 Å
H ×4 at 0.3603 0.7401 0.4327; neighbours 1 C at 1.09 Å
H ×4 at 0.5098 0.5113 0.3990; neighbours 1 C at 1.09 Å
C ×4 at 0.3959 0.2523 0.7585; neighbours 2 O at 1.23–1.26 Å, 1 C at 1.55 Å
C ×4 at 0.0393 0.5845 0.3871; neighbours 2 H at 1.09 Å, 2 S at 1.80 Å
C ×4 at 0.2570 0.7371 0.4109; neighbours 3 H at 1.09 Å, 1 S at 1.80 Å
C ×4 at 0.9373 0.7940 0.2489; neighbours 3 H at 1.09 Å, 1 S at 1.81 Å
C ×4 at 0.9430 0.8828 0.7441; neighbours 3 F at 1.33 Å, 1 C at 1.55 Å
S ×4 at 0.4898 0.3605 0.2036; neighbours 2 C at 1.80 Å, 1 Ag at 2.57 Å
S ×4 at 0.7877 0.4233 0.9108; neighbours 2 C at 1.80 Å, 2 Ag at 2.53–2.56 Å
O ×4 at 0.9028 0.6996 0.8848; neighbours 1 C at 1.23 Å
O ×4 at 0.1436 0.2959 0.1352; neighbours 1 C at 1.26 Å, 1 Ag at 2.31 Å
F ×4 at 0.9579 0.1092 0.1464; neighbours 1 C at 1.34 Å
F ×4 at 0.1505 0.0435 0.1922; neighbours 1 C at 1.34 Å
F ×4 at 0.9833 0.9295 0.8754; neighbours 1 C at 1.33 Å
Volume 248.7 Å³ per formula unit, formation energy -1228 kJ/mol